# Crystal structures of CoH8C3N2O6 (calculated, ±3 kcal/mol)

1) P2_12_12_1, 198.6 Å³ per formula unit, energy above the lowest 1.4 kcal/mol; a = 7.290 Å, b = 7.911 Å, c = 13.776 Å
   Co: 6 O at 2.06–2.12 Å
   H: 0 to 1 C at 1.10 Å, 0 to 1 N at 1.02–1.04 Å
   C: 1 H at 1.10 Å, 2 O at 1.25 Å
   N: 2 to 3 H at 1.02–1.04 Å, 1 N at 1.44 Å
   O: 1 C at 1.25 Å, 1 Co at 2.06–2.12 Å
2) Pna2_1, 188.7 Å³ per formula unit, energy above the lowest 0.0 kcal/mol; a = 8.568 Å, b = 7.712 Å, c = 11.425 Å
   Co: 6 O at 2.09 Å
   H: 0 to 1 C at 1.09 Å, 0 to 1 N at 1.02–1.04 Å
   C: 1 H at 1.09 Å, 2 O at 1.25 Å
   N: 2 to 3 H at 1.02–1.04 Å, 1 N at 1.44 Å
   O: 1 C at 1.25 Å, 1 Co at 2.09 Å


# Crystal structures of CoH8Se2Cl2O8

1) P2_1/c, 278.1 Å³ per formula unit, energy above the lowest 227.7 kcal/mol; a = 5.137 Å, b = 17.822 Å, c = 6.388 Å, β = 108.1 °
   Co: 6 O at 1.94–2.23 Å
   H: 0 to 1 Se at 1.48 Å, 0 to 1 O at 0.97–1.01 Å
   Se: 1 H at 1.48 Å, 1 O at 1.65 Å, 1 Cl at 2.23 Å
   Cl: 1 Se at 2.23 Å
   O: 0 to 2 H at 0.97–1.01 Å, 0 to 1 Co at 1.94–2.23 Å, 0 to 1 O at 1.49 Å, 0 to 1 Se at 1.65 Å
2) P2_1/c, 235.0 Å³ per formula unit, energy above the lowest 0.0 kcal/mol; a = 5.117 Å, b = 14.480 Å, c = 6.350 Å, β = 92.7 °
   Co: 4 O at 2.07–2.11 Å, 2 Cl at 2.41 Å
   H: 1 O at 0.97–0.99 Å
   Se: 3 O at 1.66–1.76 Å
   Cl: 1 Co at 2.41 Å
   O: 0 to 2 H at 0.97–0.99 Å, 0 to 1 Se at 1.66–1.76 Å, 0 to 1 Co at 2.07–2.11 Å


# Crystal structures of CoH9C4NO6 (±14 kJ/mol)

a) P2_1/c, 193.2 Å³ per formula unit, energy above the lowest 0.0 kJ/mol; a = 8.147 Å, b = 8.193 Å, c = 13.836 Å, β = 123.2 °
   Co: 6 O at 2.08–2.12 Å
   H: 0 to 1 N at 1.03 Å, 0 to 1 C at 1.08 Å
   C: 1 to 3 H at 1.08 Å, 0 to 2 O at 1.25 Å, 0 to 1 N at 1.48 Å
   N: 3 H at 1.03 Å, 1 C at 1.48 Å
   O: 1 C at 1.25 Å, 1 Co at 2.08–2.12 Å
b) Pnma, 193.2 Å³ per formula unit, energy above the lowest 0.3 kJ/mol; a = 8.163 Å, b = 11.581 Å, c = 8.175 Å
   Co: 6 O at 2.09–2.11 Å
   H: 0 to 1 C at 1.08 Å, 0 to 1 N at 1.03 Å
   C: 1 to 3 H at 1.08 Å, 0 to 2 O at 1.25 Å, 0 to 1 N at 1.48 Å
   N: 3 H at 1.03 Å, 1 C at 1.48 Å
   O: 1 C at 1.25 Å, 1 Co at 2.09–2.11 Å


# Crystal structures of CoHoO3 (±0.8 kcal/mol)

1) Pmm2, 66.1 Å³ per formula unit, energy above the lowest 28.2 kcal/mol; a = 3.227 Å, b = 12.693 Å, c = 3.227 Å
   Ho (0.500, 0.500, 0.245): 6 O at 2.23–2.28 Å
   Ho (0.000, 0.000, 0.752): 6 O at 2.23–2.28 Å
   Co (0.000, 0.250, 0.252): 4 O at 1.87 Å
   O (0.000, 0.500, 0.746): 4 Ho at 2.28 Å
   O (0.500, 0.000, 0.252): 4 Ho at 2.28 Å
   O (0.500, 0.325, 0.251): 2 Co at 1.87 Å, 1 Ho at 2.23 Å
   O (0.000, 0.825, 0.751): 2 Co at 1.87 Å, 1 Ho at 2.23 Å

2) Pnma, 50.6 Å³ per formula unit, energy above the lowest 0.0 kcal/mol; a = 5.422 Å, b = 7.322 Å, c = 5.102 Å
   Ho (0.427, 0.250, 0.520): 9 O at 2.21–3.01 Å
   Co (0.500, 0.000, 0.000): 6 O at 1.91–1.94 Å
   O (0.802, 0.950, 0.192): 2 Co at 1.94 Å, 3 Ho at 2.25–2.54 Å
   O (0.971, 0.750, 0.601): 2 Co at 1.91 Å, 3 Ho at 2.21–3.01 Å